## Average voltages against Li, lowest structures at 0 K (computed, from a machine-learned potential, ±0.14 V)

composition without Li,step,Li per unit of it,voltage against Li metal (V)
Mn3O4,Mn3O4 to LiMn3O4,0 to 1,2.06
Mn3O7,Li2Mn3O7 to Li4Mn3O7,2 to 4,3.14
Mn3O8,Li4Mn3O8 to Li5Mn3O8,4 to 5,3.25
Mn3O8,Li5Mn3O8 to Li11Mn6O16,5 to 5.5,1.20
Mn3P4O14,Mn3P4O14 to Li2Mn3P4O14,0 to 2,4.27